## Relaxed crystal structures (calculated, ±0.03 eV per atom)

LiSr4Sm2Ta2O12
Space group P1 (No. 1), 21 atoms in the conventional cell
Cell: a = 5.783 Å, b = 6.153 Å, c = 8.311 Å, α = 89.17 °, β = 88.89 °, γ = 89.20 °
Sr ×1 at 0.9705 0.4050 0.7171; neighbours 8 O at 2.47–3.27 Å
Sr ×1 at 0.0156 0.5567 0.2540; neighbours 8 O at 2.51–3.00 Å
Sr ×1 at 0.5400 0.9528 0.7499; neighbours 9 O at 2.44–3.33 Å
Sr ×1 at 0.4848 0.0559 0.2543; neighbours 8 O at 2.44–2.98 Å
Li ×1 at 0.1469 0.7340 0.8385; neighbours 4 O at 1.86–1.94 Å
Sm ×1 at 0.0011 0.9889 0.4979; neighbours 6 O at 2.34–2.47 Å
Sm ×1 at 0.5220 0.5111 0.0009; neighbours 6 O at 2.28–2.47 Å
Ta ×1 at 0.0063 0.0259 0.0129; neighbours 6 O at 1.91–2.24 Å
Ta ×1 at 0.4902 0.5033 0.4975; neighbours 6 O at 1.96–2.10 Å
O ×1 at 0.1069 0.0248 0.7779; neighbours 1 Li at 1.86 Å, 1 Ta at 2.03 Å, 1 Sm at 2.43 Å, 3 Sr at 2.51–3.33 Å
O ×1 at 0.8932 0.9545 0.2243; neighbours 1 Ta at 1.91 Å, 1 Sm at 2.38 Å, 2 Sr at 2.44–2.55 Å
O ×1 at 0.3745 0.5572 0.7354; neighbours 1 Li at 1.90 Å, 1 Ta at 2.10 Å, 1 Sm at 2.39 Å, 2 Sr at 2.54–2.63 Å
O ×1 at 0.5945 0.4593 0.2678; neighbours 1 Ta at 2.01 Å, 1 Sm at 2.28 Å, 2 Sr at 2.52–2.58 Å
O ×1 at 0.8402 0.7192 0.9361; neighbours 1 Li at 1.94 Å, 1 Ta at 2.24 Å, 1 Sm at 2.31 Å, 3 Sr at 2.73–3.00 Å
O ×1 at 0.1924 0.2709 0.0641; neighbours 1 Ta at 1.92 Å, 1 Sm at 2.47 Å, 3 Sr at 2.57–3.27 Å
O ×1 at 0.6663 0.2303 0.5568; neighbours 1 Ta at 2.01 Å, 3 Sr at 2.44–2.96 Å, 1 Sm at 2.47 Å
O ×1 at 0.3189 0.7658 0.4295; neighbours 1 Ta at 1.96 Å, 1 Sm at 2.34 Å, 3 Sr at 2.48–3.21 Å
O ×1 at 0.7296 0.1917 0.9513; neighbours 1 Ta at 1.96 Å, 1 Sm at 2.33 Å, 3 Sr at 2.52–2.98 Å
O ×1 at 0.2823 0.8141 0.0395; neighbours 1 Li at 1.93 Å, 1 Ta at 2.06 Å, 1 Sm at 2.33 Å, 3 Sr at 2.64–2.93 Å
O ×1 at 0.7662 0.6748 0.5464; neighbours 1 Ta at 1.98 Å, 1 Sm at 2.40 Å, 3 Sr at 2.47–2.90 Å
O ×1 at 0.2141 0.3225 0.4601; neighbours 1 Ta at 1.99 Å, 1 Sm at 2.42 Å, 3 Sr at 2.51–2.82 Å
Volume 295.6 Å³ per formula unit, formation energy -67.71 eV per formula unit

Li3Sm3Te2O12
Space group Ia-3d (No. 230), 160 atoms in the conventional cell
Cell: a = 12.399 Å
Li ×24 at 0.8750 0.5000 0.7500; neighbours 4 O at 1.90 Å
Sm ×24 at 0.1250 0.0000 0.2500; neighbours 8 O at 2.39–2.50 Å
Te ×16 at 0.5000 0.5000 0.5000; neighbours 6 O at 1.92 Å
O ×96 at 0.1062 0.1987 0.2772; neighbours 1 Li at 1.90 Å, 1 Te at 1.92 Å, 2 Sm at 2.39–2.50 Å
Volume 238.3 Å³ per formula unit, formation energy -52.16 eV per formula unit
Same arrangement of atoms: Ca3Fe2Si3O12, Mg3Ga2Si3O12, Ca3Cr2Ge3O12, Cr2Fe3Si3O12

LiSm4Tm4O12
Space group Pm (No. 6), 21 atoms in the conventional cell
Cell: a = 5.619 Å, b = 8.394 Å, c = 6.112 Å, β = 90.61 °
Li ×1 at 0.0468 0.5000 0.7279; neighbours 4 O at 1.76–1.95 Å
Sm ×1 at 0.9578 0.5000 0.1089; neighbours 8 O at 2.27–2.95 Å
Sm ×1 at 0.4615 0.0000 0.4216; neighbours 8 O at 2.28–3.15 Å
Sm ×1 at 0.5224 0.5000 0.5516; neighbours 8 O at 2.32–2.96 Å
Sm ×1 at 0.0060 0.0000 0.9461; neighbours 8 O at 2.39–3.16 Å
Tm ×2 at 0.4875 0.7490 0.9838; neighbours 6 O at 2.20–2.31 Å
Tm ×2 at 0.9881 0.7653 0.4942; neighbours 6 O at 2.16–2.37 Å
O ×1 at 0.6001 0.0000 0.0597; neighbours 2 Tm at 2.25 Å, 2 Sm at 2.35–2.39 Å
O ×2 at 0.1862 0.1895 0.1956; neighbours 2 Tm at 2.18–2.20 Å, 3 Sm at 2.42–2.95 Å
O ×2 at 0.6879 0.3294 0.2924; neighbours 2 Tm at 2.23–2.28 Å, 3 Sm at 2.34–3.15 Å
O ×1 at 0.1239 0.5000 0.4500; neighbours 1 Li at 1.76 Å, 2 Sm at 2.27–2.32 Å, 2 Tm at 2.37 Å
O ×1 at 0.8440 0.0000 0.5500; neighbours 2 Tm at 2.16 Å, 2 Sm at 2.28–2.58 Å
O ×2 at 0.3205 0.8139 0.6687; neighbours 2 Tm at 2.18–2.20 Å, 3 Sm at 2.32–2.96 Å
O ×2 at 0.8123 0.6636 0.7970; neighbours 1 Li at 1.95 Å, 2 Tm at 2.27 Å, 3 Sm at 2.48–3.16 Å
O ×1 at 0.3265 0.5000 0.9147; neighbours 1 Li at 1.93 Å, 2 Tm at 2.31 Å, 2 Sm at 2.40–2.49 Å
Volume 288.2 Å³ per formula unit, formation energy -75.13 eV per formula unit

Li8SnO6
Space group R-3 (No. 148), 45 atoms in the conventional cell
Cell: a = 5.415 Å, c = 15.154 Å
Li ×18 at 0.3753 0.3557 0.1206; neighbours 4 O at 1.87–2.00 Å
Li ×6 at 0.3333 0.6667 0.0114; neighbours 6 O at 2.11–2.38 Å
Sn ×3 at 0.6667 0.3333 0.3333; neighbours 6 O at 2.08 Å
O ×18 at 0.9822 0.6366 0.2524; neighbours 6 Li at 1.87–2.38 Å, 1 Sn at 2.08 Å
Volume 128.3 Å³ per formula unit, formation energy -31.94 eV per formula unit
Same arrangement of atoms: Li8NbS6, Li8HfO6, Li8MnO6, Li8SbS6

Li2SnO4
Space group P2/m (No. 10), 7 atoms in the conventional cell
Cell: a = 4.911 Å, b = 3.092 Å, c = 5.289 Å, β = 114.96 °
Li ×2 at 0.6244 0.5000 0.8365; neighbours 4 O at 1.89–1.97 Å
Sn ×1 at 0.0000 0.0000 0.5000; neighbours 6 O at 2.05–2.12 Å
O ×2 at 0.8025 0.5000 0.2314; neighbours 2 Li at 1.89–1.97 Å, 2 Sn at 2.05 Å
O ×2 at 0.6441 0.0000 0.6272; neighbours 1 O at 1.49 Å, 2 Li at 1.93 Å, 1 Sn at 2.12 Å
Volume 72.8 Å³ per formula unit, formation energy -12.69 eV per formula unit

Li2SnTeO6
Space group Pnn2 (No. 34), 20 atoms in the conventional cell
Cell: a = 4.875 Å, b = 5.175 Å, c = 8.486 Å
Li ×2 at 0.5000 0.5000 0.3065; neighbours 6 O at 1.94–2.38 Å
Li ×2 at 0.0000 0.5000 0.1887; neighbours 6 O at 1.93–2.36 Å
Sn ×2 at 0.0000 0.5000 0.5956; neighbours 6 O at 2.03–2.10 Å
Te ×2 at 0.5000 0.5000 0.9047; neighbours 6 O at 1.90–1.94 Å
O ×4 at 0.2929 0.3382 0.0728; neighbours 2 Li at 1.93–2.38 Å, 1 Te at 1.94 Å, 1 Sn at 2.03 Å
O ×4 at 0.2339 0.8400 0.2522; neighbours 1 Te at 1.91 Å, 1 Sn at 2.03 Å, 2 Li at 2.16–2.23 Å
O ×4 at 0.2915 0.8109 0.9122; neighbours 1 Te at 1.90 Å, 2 Li at 1.94–2.36 Å, 1 Sn at 2.10 Å
Volume 107.0 Å³ per formula unit, formation energy -18.43 eV per formula unit

Li4Ti3Sn2V3O16
Space group Cm (No. 8), 56 atoms in the conventional cell
Cell: a = 10.184 Å, b = 5.886 Å, c = 9.676 Å, β = 90.53 °
Li ×2 at 0.8353 0.5000 0.1049; neighbours 4 O at 1.93–2.00 Å
Li ×2 at 0.5039 0.5000 0.0077; neighbours 4 O at 1.78–2.01 Å
Li ×2 at 0.4976 0.5000 0.5086; neighbours 4 O at 1.79–1.96 Å
Li ×2 at 0.1675 0.5000 0.6008; neighbours 4 O at 1.95–2.00 Å
Ti ×4 at 0.9127 0.2539 0.7849; neighbours 6 O at 1.94–2.02 Å, 1 V at 2.81 Å, 1 Ti at 2.90 Å
Ti ×2 at 0.3289 0.5000 0.2830; neighbours 6 O at 1.94–2.01 Å, 2 V at 2.88 Å
V ×2 at 0.6763 0.5000 0.7879; neighbours 6 O at 2.01–2.07 Å, 2 Ti at 2.81 Å
V ×4 at 0.0845 0.2555 0.2864; neighbours 6 O at 1.97–2.06 Å, 1 Ti at 2.88 Å
Sn ×2 at 0.8303 0.5000 0.5063; neighbours 6 O at 2.02–2.16 Å
Sn ×2 at 0.1627 0.5000 0.0098; neighbours 6 O at 2.02–2.12 Å
O ×4 at 0.9142 0.2411 0.3996; neighbours 1 Li at 1.96 Å, 1 Ti at 2.01 Å, 1 Sn at 2.03 Å, 1 V at 2.06 Å
O ×2 at 0.9820 0.5000 0.6638; neighbours 1 Li at 1.99 Å, 2 Ti at 2.00 Å, 1 Sn at 2.16 Å
O ×2 at 0.8445 0.5000 0.8986; neighbours 2 Ti at 1.95 Å, 1 Li at 2.00 Å, 1 V at 2.01 Å
O ×2 at 0.4976 0.5000 0.6935; neighbours 1 Li at 1.79 Å, 2 Ti at 1.94 Å, 1 V at 2.03 Å
O ×2 at 0.4970 0.5000 0.1912; neighbours 1 Li at 1.78 Å, 1 Ti at 1.94 Å, 2 V at 1.97 Å
O ×4 at 0.7629 0.2721 0.6571; neighbours 1 Li at 1.95 Å, 1 Ti at 1.96 Å, 1 V at 2.05 Å, 1 Sn at 2.10 Å
O ×2 at 0.3353 0.5000 0.8978; neighbours 1 Li at 2.01 Å, 2 Ti at 2.02 Å, 1 Sn at 2.07 Å
O ×2 at 0.6570 0.5000 0.4038; neighbours 1 Li at 1.92 Å, 1 Sn at 2.02 Å, 2 V at 2.02 Å
O ×4 at 0.2453 0.2787 0.1597; neighbours 1 Li at 1.96 Å, 1 Ti at 1.96 Å, 1 V at 2.06 Å, 1 Sn at 2.12 Å
O ×2 at 0.1710 0.5000 0.3946; neighbours 1 Ti at 1.95 Å, 2 V at 1.98 Å, 1 Li at 2.00 Å
O ×4 at 0.0786 0.2440 0.9013; neighbours 1 Li at 1.93 Å, 1 Ti at 2.02 Å, 1 Sn at 2.02 Å, 1 V at 2.07 Å
O ×2 at 0.0176 0.5000 0.1620; neighbours 1 Li at 1.93 Å, 2 V at 1.99 Å, 1 Sn at 2.10 Å
Volume 290.0 Å³ per formula unit, formation energy -73.71 eV per formula unit

Li2SnV3O8
Space group Cc (No. 9), 56 atoms in the conventional cell
Cell: a = 5.804 Å, b = 10.186 Å, c = 9.648 Å, β = 90.03 °
Li ×4 at 0.9955 0.3346 0.1052; neighbours 4 O at 1.92–2.01 Å
Li ×4 at 0.5060 0.4978 0.0075; neighbours 4 O at 1.79–1.96 Å
V ×4 at 0.7626 0.4122 0.7817; neighbours 6 O at 1.86–2.07 Å, 2 V at 2.78–2.83 Å
V ×4 at 0.9992 0.1688 0.7889; neighbours 6 O at 1.96–2.05 Å, 2 V at 2.83–2.86 Å
V ×4 at 0.7422 0.0865 0.2851; neighbours 6 O at 1.96–2.04 Å, 2 V at 2.78–2.86 Å
Sn ×4 at 0.0017 0.3312 0.5076; neighbours 6 O at 2.01–2.13 Å
O ×4 at 0.7437 0.4169 0.3966; neighbours 1 Li at 1.95 Å, 2 V at 1.96–2.07 Å, 1 Sn at 2.04 Å
O ×4 at 0.9922 0.4825 0.6557; neighbours 1 Li at 1.93 Å, 2 V at 1.94–2.04 Å, 1 Sn at 2.10 Å
O ×4 at 0.9880 0.3418 0.8975; neighbours 3 V at 1.86–2.05 Å, 1 Li at 2.01 Å
O ×4 at 0.5076 0.4934 0.6931; neighbours 1 Li at 1.79 Å, 3 V at 1.90–2.01 Å
O ×4 at 0.2604 0.4187 0.3993; neighbours 1 Li at 1.96 Å, 2 V at 1.96–2.04 Å, 1 Sn at 2.03 Å
O ×4 at 0.7717 0.2589 0.6617; neighbours 1 Li at 1.94 Å, 2 V at 1.94–2.02 Å, 1 Sn at 2.13 Å
O ×4 at 0.2249 0.2598 0.6630; neighbours 1 Li at 1.92 Å, 2 V at 1.96–2.01 Å, 1 Sn at 2.11 Å
O ×4 at 0.5042 0.3396 0.9031; neighbours 1 Li at 1.90 Å, 1 Sn at 2.01 Å, 2 V at 2.04 Å
Volume 142.6 Å³ per formula unit, formation energy -33.86 eV per formula unit